# Crystal structures of MgV2Cl4O2 (calculated, from a machine-learned potential, ±6 kJ/mol)

A) C2/m, 172.4 Å³ per formula unit, energy above the lowest 0.0 kJ/mol; a = 13.027 Å, b = 3.453 Å, c = 8.594 Å, β = 116.9 °
   Mg: 2 O at 2.04 Å, 4 Cl at 2.45 Å
   V: 2 O at 1.89 Å, 3 Cl at 2.30–2.49 Å
   Cl: 1 to 2 V at 2.30–2.49 Å, 0 to 2 Mg at 2.45 Å
   O: 2 V at 1.89 Å, 1 Mg at 2.04 Å

B) Cm, 162.2 Å³ per formula unit, energy above the lowest 43.6 kJ/mol; a = 13.091 Å, b = 3.633 Å, c = 7.084 Å, β = 105.7 °
   Mg: 1 O at 1.96 Å, 5 Cl at 2.42–2.55 Å
   V: 2 O at 1.82–1.89 Å, 4 Cl at 2.27–2.94 Å
   Cl: 0 to 2 Mg at 2.42–2.55 Å, 2 V at 2.27–2.94 Å
   O: 2 V at 1.82–1.89 Å, 0 to 1 Mg at 1.96 Å

# Crystal structures of MgV2H2P2O10 (±7 meV/atom)

A) P1, 174.6 Å³ per formula unit, relative energy 31 meV/atom
   Mg: 5 O at 1.96–2.11 Å
   V: 6 O at 1.89–2.10 Å
   P: 4 O at 1.52–1.56 Å
   H: 1 O at 0.97 Å
   O: 0 to 1 H at 0.97 Å, 0 to 1 Mg at 1.96–2.11 Å, 1 to 2 V at 1.89–2.10 Å, 0 to 1 P at 1.52–1.56 Å
B) P-1, 174.3 Å³ per formula unit, relative energy 0 meV/atom
   Mg: 6 O at 2.02–2.08 Å
   V: 6 O at 1.97–2.08 Å
   P: 4 O at 1.51–1.55 Å
   H: 1 O at 0.98 Å
   O: 0 to 1 H at 0.98 Å, 1 to 2 V at 1.97–2.08 Å, 0 to 1 Mg at 2.02–2.08 Å, 0 to 1 P at 1.51–1.55 Å

# Crystal structures of MgV2O2F6 (±1.7 kcal/mol)

a) P1, 144.7 Å³ per formula unit, energy above the lowest 31.1 kcal/mol; a = 5.104 Å, b = 5.399 Å, c = 5.658 Å, α = 68.5 °, β = 88.1 °, γ = 86.4 °
   Mg: 4 F at 1.92–1.95 Å, 1 O at 2.19 Å
   V: 2 O at 1.63–2.27 Å, 4 F at 1.87–1.96 Å, 1 V at 2.87 Å
   O: 2 V at 1.63–2.27 Å, 0 to 1 Mg at 2.19 Å
   F: 1 to 2 V at 1.87–1.96 Å, 0 to 1 Mg at 1.92–1.95 Å

b) C2, 138.7 Å³ per formula unit, energy above the lowest 4.6 kcal/mol; a = 13.712 Å, b = 4.670 Å, c = 4.568 Å, β = 108.5 °
   Mg: 4 F at 1.88 Å
   V: 2 O at 1.63–2.02 Å, 4 F at 1.92–2.02 Å
   O: 2 V at 1.63–2.02 Å
   F: 0 to 1 Mg at 1.88 Å, 1 to 2 V at 1.92–2.02 Å

c) P1, 133.3 Å³ per formula unit, energy above the lowest 5.4 kcal/mol; a = 4.865 Å, b = 5.290 Å, c = 5.380 Å, α = 88.9 °, β = 74.5 °, γ = 87.3 °
   Mg: 6 F at 1.90–2.13 Å
   V: 2 O at 1.63–2.07 Å, 4 F at 1.84–2.09 Å
   O: 2 V at 1.63–2.07 Å
   F: 1 to 2 V at 1.84–2.09 Å, 1 Mg at 1.90–2.13 Å

d) C2, 151.4 Å³ per formula unit, energy above the lowest 18.8 kcal/mol; a = 14.366 Å, b = 4.644 Å, c = 4.617 Å, β = 100.5 °
   Mg: 4 F at 1.89 Å
   V: 2 O at 1.63–2.01 Å, 4 F at 1.91–2.03 Å
   O: 2 V at 1.63–2.01 Å
   F: 0 to 1 Mg at 1.89 Å, 1 to 2 V at 1.91–2.03 Å

e) C2, 138.9 Å³ per formula unit, energy above the lowest 5.2 kcal/mol; a = 13.410 Å, b = 4.582 Å, c = 4.693 Å, β = 105.6 °
   Mg: 4 F at 1.88 Å
   V: 2 O at 1.63–2.04 Å, 4 F at 1.91–2.02 Å
   O: 2 V at 1.63–2.04 Å
   F: 0 to 1 Mg at 1.88 Å, 1 to 2 V at 1.91–2.02 Å

f) P1, 150.1 Å³ per formula unit, energy above the lowest 0.0 kcal/mol; a = 5.274 Å, b = 5.289 Å, c = 5.949 Å, α = 90.5 °, β = 115.2 °, γ = 91.6 °
   Mg: 5 F at 1.88–2.10 Å
   V: 2 O at 1.62–2.00 Å, 4 F at 1.89–2.15 Å
   O: 2 V at 1.62–2.00 Å
   F: 1 to 2 V at 1.89–2.15 Å, 0 to 1 Mg at 1.88–2.10 Å

# Crystal structures of MgV2O4 (±5 kJ/mol)

1) Fd-3m, 73.9 Å³ per formula unit, energy above the lowest 0.0 kJ/mol
   Mg: 4 O at 1.96 Å
   V: 6 O at 2.02 Å
   O: 1 Mg at 1.96 Å, 3 V at 2.02 Å

2) P3, 73.9 Å³ per formula unit, energy above the lowest 11.1 kJ/mol
   Mg: 4 to 6 O at 1.94–2.09 Å
   V: 4 to 6 O at 1.89–2.08 Å
   O: 0 to 2 Mg at 1.94–2.09 Å, 2 to 4 V at 1.89–2.08 Å

3) R3m, 73.8 Å³ per formula unit, energy above the lowest 34.1 kJ/mol
   Mg: 4 to 6 O at 1.95–2.08 Å
   V: 4 to 6 O at 1.91–2.08 Å
   O: 2 to 4 V at 1.91–2.08 Å, 0 to 2 Mg at 1.95–2.08 Å

4) Pnma, 67.0 Å³ per formula unit, energy above the lowest 63.5 kJ/mol
   Mg: 7 O at 2.18–2.24 Å
   V: 6 O at 1.93–2.07 Å, 2 V at 2.87 Å
   O: 3 V at 1.93–2.07 Å, 1 to 2 Mg at 2.18–2.24 Å